## Relaxed crystal structures (computed, from a machine-learned potential, ±0.05 eV/atom)

NaYFe4O12
Space group P4/mmm (No. 123), 18 atoms in the conventional cell
Cell: a = 5.209 Å, c = 7.393 Å
Na ×1 at 0.0000 0.0000 0.0000; neighbours 12 O at 2.60–2.74 Å
Y ×1 at 0.5000 0.5000 0.5000; neighbours 12 O at 2.48–2.60 Å
Fe ×4 at 0.5000 0.0000 0.7556; neighbours 6 O at 1.81–1.89 Å
O ×8 at 0.7410 0.7410 0.2652; neighbours 2 Fe at 1.85 Å, 1 Y at 2.48 Å, 1 Na at 2.74 Å
O ×2 at 0.5000 0.0000 0.5000; neighbours 2 Fe at 1.89 Å, 2 Y at 2.60 Å
O ×2 at 0.5000 0.0000 0.0000; neighbours 2 Fe at 1.81 Å, 2 Na at 2.60 Å
Volume 200.6 Å³ per formula unit, formation energy -1.312 eV/atom
Same arrangement of atoms: KEuW4O12, NaSmFe4O12, BaDyMn4O12, BaEuW4O12

Na3Fe2S4
Space group Pnma (No. 62), 36 atoms in the conventional cell
Cell: a = 6.580 Å, b = 10.674 Å, c = 10.519 Å
Na ×4 at 0.5871 0.7500 0.7688; neighbours 6 S at 2.75–3.05 Å
Na ×8 at 0.5365 0.9120 0.1437; neighbours 6 S at 2.79–3.49 Å
Fe ×8 at 0.5457 0.8773 0.4688; neighbours 4 S at 2.28–2.30 Å
S ×8 at 0.6650 0.0533 0.3712; neighbours 2 Fe at 2.28–2.30 Å, 5 Na at 2.87–3.49 Å
S ×4 at 0.8041 0.7500 0.5388; neighbours 2 Fe at 2.30 Å, 4 Na at 2.75–3.00 Å
S ×4 at 0.8679 0.7500 0.1646; neighbours 2 Fe at 2.28 Å, 4 Na at 2.79–2.88 Å
Volume 184.7 Å³ per formula unit, formation energy -0.987 eV/atom

Na2Fe3S4
Space group Cm (No. 8), 18 atoms in the conventional cell
Cell: a = 15.062 Å, b = 3.813 Å, c = 6.692 Å, β = 115.62 °
Na ×2 at 0.9913 0.5000 0.5019; neighbours 6 S at 2.76–2.94 Å
Na ×2 at 0.9931 0.0000 0.9866; neighbours 6 S at 2.76–2.94 Å
Fe ×2 at 0.8131 0.5000 0.9731; neighbours 4 S at 2.25–2.39 Å
Fe ×2 at 0.7020 0.5000 0.5177; neighbours 4 S at 2.26–2.47 Å
Fe ×2 at 0.6952 0.0000 0.0418; neighbours 4 S at 2.30–2.41 Å
S ×2 at 0.8647 0.0000 0.1992; neighbours 3 Fe at 2.30–2.35 Å, 3 Na at 2.83–2.85 Å
S ×2 at 0.8678 0.5000 0.7089; neighbours 2 Fe at 2.25 Å, 3 Na at 2.76 Å
S ×2 at 0.6375 0.5000 0.8005; neighbours 4 Fe at 2.39–2.47 Å, 3 Na at 2.94 Å
S ×2 at 0.6263 0.0000 0.2959; neighbours 3 Fe at 2.34–2.38 Å, 3 Na at 2.89–2.91 Å
Volume 173.3 Å³ per formula unit, formation energy -0.772 eV/atom

Na5FeS4
Space group Pbca (No. 61), 80 atoms in the conventional cell
Cell: a = 7.038 Å, b = 21.384 Å, c = 11.966 Å
Na ×8 at 0.0486 0.3645 0.7857; neighbours 6 S at 2.82–3.24 Å
Na ×8 at 0.1115 0.6676 0.6598; neighbours 4 S at 2.70–2.81 Å
Na ×8 at 0.3768 0.2486 0.9100; neighbours 5 S at 2.82–3.53 Å
Na ×8 at 0.5573 0.4333 0.4464; neighbours 4 S at 2.69–2.92 Å
Na ×8 at 0.9112 0.5004 0.6511; neighbours 4 S at 2.86–2.89 Å
Fe ×8 at 0.3327 0.6254 0.0411; neighbours 4 S at 2.28 Å
S ×8 at 0.7966 0.0416 0.3689; neighbours 1 Fe at 2.28 Å, 6 Na at 2.70–3.24 Å
S ×8 at 0.2482 0.6242 0.8562; neighbours 1 Fe at 2.29 Å, 5 Na at 2.70–2.89 Å
S ×8 at 0.7393 0.7144 0.3689; neighbours 1 Fe at 2.28 Å, 6 Na at 2.70–3.53 Å
S ×8 at 0.6547 0.8790 0.5579; neighbours 1 Fe at 2.28 Å, 6 Na at 2.69–3.09 Å
Volume 225.1 Å³ per formula unit, formation energy -1.136 eV/atom

Na3FeS3
Space group P2_1/c (No. 14), 28 atoms in the conventional cell
Cell: a = 7.103 Å, b = 6.839 Å, c = 14.348 Å, β = 119.22 °
Na ×4 at 0.5421 0.0122 0.8856; neighbours 6 S at 2.74–3.35 Å
Na ×4 at 0.9883 0.9813 0.7159; neighbours 6 S at 2.77–3.31 Å
Na ×4 at 0.6103 0.5120 0.9024; neighbours 6 S at 2.84–3.43 Å
Fe ×4 at 0.9984 0.1338 0.0773; neighbours 4 S at 2.24–2.30 Å
S ×4 at 0.6993 0.2492 0.5728; neighbours 1 Fe at 2.24 Å, 6 Na at 2.74–3.17 Å
S ×4 at 0.7036 0.7310 0.2748; neighbours 1 Fe at 2.24 Å, 6 Na at 2.74–2.94 Å
S ×4 at 0.0110 0.2983 0.4264; neighbours 2 Fe at 2.26–2.30 Å, 6 Na at 2.80–3.43 Å
Volume 152.1 Å³ per formula unit, formation energy -1.076 eV/atom

NaFe4Sb12
Space group Im-3 (No. 204), 34 atoms in the conventional cell
Cell: a = 9.121 Å
Na ×2 at 0.5000 0.5000 0.5000; neighbours 12 Sb at 3.39 Å
Fe ×8 at 0.2500 0.2500 0.2500; neighbours 6 Sb at 2.55 Å
Sb ×24 at 0.1590 0.3364 0.0000; neighbours 2 Fe at 2.55 Å, 2 Sb at 2.90–2.98 Å, 1 Na at 3.39 Å
Volume 379.4 Å³ per formula unit, formation energy -0.105 eV/atom
Same arrangement of atoms: Co4SnSb12

Na3Fe2Se4
Space group Pnma (No. 62), 36 atoms in the conventional cell
Cell: a = 6.879 Å, b = 10.974 Å, c = 11.010 Å
Na ×4 at 0.5778 0.7500 0.2594; neighbours 6 Se at 2.87–3.09 Å
Na ×8 at 0.5451 0.9155 0.6404; neighbours 6 Se at 2.91–3.55 Å
Fe ×8 at 0.5472 0.8768 0.9678; neighbours 4 Se at 2.40–2.43 Å
Se ×4 at 0.8121 0.7500 0.0392; neighbours 2 Fe at 2.42 Å, 4 Na at 2.87–3.13 Å
Se ×4 at 0.8712 0.7500 0.6716; neighbours 2 Fe at 2.40 Å, 4 Na at 2.91–3.00 Å
Se ×8 at 0.6726 0.0572 0.8723; neighbours 2 Fe at 2.40–2.43 Å, 5 Na at 2.99–3.55 Å
Volume 207.8 Å³ per formula unit, formation energy -0.874 eV/atom

Na2SrFe
Space group Fm-3m (No. 225), 16 atoms in the conventional cell
Cell: a = 7.881 Å
Na ×8 at 0.7500 0.2500 0.7500; neighbours 4 Fe at 3.41 Å, 4 Sr at 3.41 Å, 6 Na at 3.94 Å
Sr ×4 at 0.5000 0.5000 0.5000; neighbours 8 Na at 3.41 Å, 6 Fe at 3.94 Å
Fe ×4 at 0.0000 0.5000 0.5000; neighbours 8 Na at 3.41 Å, 6 Sr at 3.94 Å
Volume 122.4 Å³ per formula unit, formation energy 0.631 eV/atom
Same arrangement of atoms: Zr2RuCu, MgLu2Tc, Yb2RhAg, MgErAg2

* * *

## Relaxed crystal structures (±0.05 eV per atom)

### NbFe3
Space group Pm-3m (No. 221), 4 atoms in the conventional cell
Cell: a = 3.716 Å
Nb ×1 at 0.5000 0.5000 0.5000; neighbours 12 Fe at 2.63 Å, 6 Nb at 3.72 Å
Fe ×3 at 0.5000 0.0000 0.0000; neighbours 4 Nb at 2.63 Å, 8 Fe at 2.63 Å
Volume 51.3 Å³ per formula unit, formation energy 0.22 eV per formula unit

### NbFe2
Space group P6_3/mmc (No. 194), 24 atoms in the conventional cell
Cell: a = 4.831 Å, c = 15.757 Å
Nb ×4 at 0.0000 0.0000 0.9057; neighbours 12 Fe at 2.81–2.84 Å, 4 Nb at 2.95–2.97 Å
Nb ×4 at 0.6667 0.3333 0.1561; neighbours 12 Fe at 2.83 Å, 4 Nb at 2.95 Å
Fe ×4 at 0.6667 0.3333 0.8754; neighbours 6 Fe at 2.41–2.43 Å, 6 Nb at 2.83 Å
Fe ×6 at 0.5000 0.0000 0.0000; neighbours 6 Fe at 2.41 Å, 6 Nb at 2.83 Å
Fe ×6 at 0.8352 0.6705 0.7500; neighbours 6 Fe at 2.39–2.44 Å, 6 Nb at 2.81–2.83 Å
Volume 39.8 Å³ per formula unit, formation energy -0.35 eV per formula unit

### Nb3Fe
Space group P4/mmm (No. 123), 4 atoms in the conventional cell
Cell: a = 4.483 Å, c = 3.195 Å
Nb ×2 at 0.5000 0.0000 0.5000; neighbours 4 Fe at 2.75 Å, 10 Nb at 2.75–3.20 Å
Nb ×1 at 0.0000 0.0000 0.0000; neighbours 10 Nb at 2.75–3.20 Å, 4 Fe at 3.17 Å
Fe ×1 at 0.5000 0.5000 0.0000; neighbours 12 Nb at 2.75–3.17 Å, 2 Fe at 3.20 Å
Volume 64.2 Å³ per formula unit, formation energy 0.01 eV per formula unit